## Polymorphs of K2OsNCl5 (calculated, machine-learned potential, ±7 meV/atom)

A) Cc, 219.3 Å³ per formula unit, energy above the lowest 70 meV/atom; a = 6.796 Å, b = 14.214 Å, c = 9.079 Å, β = 90.2 °
   K: 9 to 10 Cl at 3.13–3.64 Å, 0 to 2 N at 3.47 Å
   Os: 1 N at 1.65 Å, 5 Cl at 2.37–2.49 Å
   N: 1 Os at 1.65 Å, 2 K at 3.47 Å
   Cl: 1 Os at 2.37–2.49 Å, 3 to 4 K at 3.13–3.64 Å
B) Pnma, 214.2 Å³ per formula unit, energy above the lowest 0 meV/atom; a = 13.005 Å, b = 9.766 Å, c = 6.747 Å
   K: 10 Cl at 3.15–3.60 Å
   Os: 1 N at 1.64 Å, 5 Cl at 2.36–2.61 Å
   N: 1 Os at 1.64 Å
   Cl: 1 Os at 2.36–2.61 Å, 4 K at 3.15–3.60 Å
C) P2_1, 220.3 Å³ per formula unit, energy above the lowest 26 meV/atom; a = 6.648 Å, b = 6.695 Å, c = 9.900 Å, β = 90.5 °
   K: 9 to 10 Cl at 3.13–3.86 Å, 1 N at 3.27–3.35 Å
   Os: 1 N at 1.65 Å, 5 Cl at 2.33–2.57 Å
   N: 1 Os at 1.65 Å, 2 K at 3.27–3.35 Å
   Cl: 1 Os at 2.33–2.57 Å, 3 to 4 K at 3.13–3.86 Å